Relaxed crystal structures (calculated, ±0.05 eV/atom)

### Ag2HgS2
Space group P2_1/c (No. 14), 10 atoms in the conventional cell
Cell: a = 4.047 Å, b = 7.932 Å, c = 6.577 Å, β = 108.16 °
Ag ×4 at 0.6255 0.1506 0.4059; neighbours 4 S at 2.48–3.16 Å
Hg ×2 at 0.0000 0.5000 0.5000; neighbours 2 S at 2.37 Å
S ×4 at 0.8037 0.8721 0.2668; neighbours 1 Hg at 2.37 Å, 4 Ag at 2.48–3.16 Å
Volume 100.3 Å³ per formula unit, formation energy -0.165 eV/atom

### Sc2AgHg
Space group Fm-3m (No. 225), 16 atoms in the conventional cell
Cell: a = 6.863 Å
Sc ×8 at 0.2500 0.2500 0.7500; neighbours 4 Hg at 2.97 Å, 4 Ag at 2.97 Å, 6 Sc at 3.43 Å
Ag ×4 at 0.0000 0.0000 0.0000; neighbours 8 Sc at 2.97 Å, 6 Hg at 3.43 Å
Hg ×4 at 0.5000 0.5000 0.5000; neighbours 8 Sc at 2.97 Å, 6 Ag at 3.43 Å
Volume 80.8 Å³ per formula unit, formation energy -0.431 eV/atom

### Ag6HgSiSe6
Space group Pmn2_1 (No. 31), 28 atoms in the conventional cell
Cell: a = 7.856 Å, b = 7.653 Å, c = 10.536 Å
Si ×2 at 0.0000 0.7513 0.0434; neighbours 4 Se at 2.26 Å
Ag ×2 at 0.0000 0.3848 0.5207; neighbours 4 Se at 2.61–2.87 Å
Ag ×4 at 0.1907 0.6093 0.6926; neighbours 4 Se at 2.64–3.00 Å
Ag ×4 at 0.2356 0.9047 0.3513; neighbours 4 Se at 2.67–2.75 Å
Ag ×2 at 0.0000 0.2558 0.0294; neighbours 3 Se at 2.57–2.60 Å
Hg ×2 at 0.0000 0.0168 0.6537; neighbours 2 Se at 2.49–2.53 Å
Se ×2 at 0.0000 0.5242 0.1814; neighbours 1 Si at 2.27 Å, 3 Ag at 2.60–2.64 Å
Se ×4 at 0.2666 0.2404 0.4166; neighbours 1 Si at 2.27 Å, 3 Ag at 2.61–2.67 Å
Se ×2 at 0.0000 0.2935 0.7845; neighbours 1 Hg at 2.53 Å, 6 Ag at 2.60–3.00 Å
Se ×2 at 0.0000 0.9852 0.1738; neighbours 1 Si at 2.26 Å, 3 Ag at 2.57–2.70 Å
Se ×2 at 0.0000 0.7569 0.5121; neighbours 1 Hg at 2.49 Å, 5 Ag at 2.67–2.85 Å
Volume 316.8 Å³ per formula unit, formation energy -0.261 eV/atom

### SmAgHg2
Space group Fm-3m (No. 225), 16 atoms in the conventional cell
Cell: a = 7.039 Å
Sm ×4 at 0.0000 0.0000 0.0000; neighbours 8 Hg at 3.05 Å, 6 Ag at 3.52 Å
Ag ×4 at 0.5000 0.5000 0.5000; neighbours 8 Hg at 3.05 Å, 6 Sm at 3.52 Å
Hg ×8 at 0.7500 0.7500 0.2500; neighbours 4 Sm at 3.05 Å, 4 Ag at 3.05 Å
Volume 87.2 Å³ per formula unit, formation energy -0.474 eV/atom

---

Relaxed crystal structures (±1.5 kcal/mol per atom)

Sr2AgHg
Space group P4/mmm (No. 123), 4 atoms in the conventional cell
Cell: a = 5.532 Å, c = 3.900 Å
Sr ×2 at 0.0000 0.5000 0.0000
Ag ×1 at 0.0000 0.0000 0.5000
Hg ×1 at 0.5000 0.5000 0.5000
Volume 119.3 Å³ per formula unit, formation energy -35 kcal/mol

TbAgHg2
Space group Fm-3m (No. 225), 16 atoms in the conventional cell
Cell: a = 6.971 Å
Tb ×4 at 0.5000 0.5000 0.0000
Ag ×4 at 0.5000 0.5000 0.5000
Hg ×8 at 0.2500 0.2500 0.2500
Volume 84.7 Å³ per formula unit, formation energy -43 kcal/mol

ThAgHg2
Space group Fm-3m (No. 225), 16 atoms in the conventional cell
Cell: a = 7.149 Å
Th ×4 at 0.5000 0.5000 0.0000
Ag ×4 at 0.5000 0.0000 0.0000
Hg ×8 at 0.7500 0.2500 0.7500
Volume 91.3 Å³ per formula unit, formation energy -29 kcal/mol